Relaxed crystal structures (computed, ±0.05 eV/atom)

### KCeHfZrO6
Space group F-43m (No. 216), 40 atoms in the conventional cell
Cell: a = 8.205 Å
K ×4; neighbours 12 O at 2.90 Å
Ce ×4; neighbours 12 O at 2.90 Å
Hf ×4; neighbours 6 O at 2.05 Å
Zr ×4; neighbours 6 O at 2.06 Å
O ×24; neighbours 1 Hf at 2.05 Å, 1 Zr at 2.06 Å, 2 Ce at 2.90 Å, 2 K at 2.90 Å
Volume 138.1 Å³ per formula unit, formation energy -3.433 eV/atom
Same arrangement of atoms: BaSrDyMnO6, KNdZrTiO6, BaMnInWO6, KLaGdSbO6

---

### Rb3SbO3
Space group P2_1/c (No. 14), 28 atoms in the conventional cell
Cell: a = 8.856 Å, b = 6.584 Å, c = 11.077 Å, β = 95.50 °
Rb ×4; neighbours 5 O at 2.75–3.13 Å
Rb ×4; neighbours 4 O at 2.76–3.53 Å
Rb ×4; neighbours 6 O at 2.78–3.26 Å
Sb ×4; neighbours 3 O at 1.93 Å
O ×4; neighbours 1 Sb at 1.94 Å, 5 Rb at 2.77–3.26 Å
O ×4; neighbours 1 Sb at 1.93 Å, 4 Rb at 2.75–2.96 Å
O ×4; neighbours 1 Sb at 1.94 Å, 6 Rb at 2.76–3.53 Å
Volume 160.7 Å³ per formula unit, formation energy -1.648 eV/atom

---

### CH2O
Space group R3c (No. 161), 72 atoms in the conventional cell
Cell: a = 9.161 Å, c = 8.083 Å
H ×18; neighbours 1 C at 1.08 Å
H ×18; neighbours 1 C at 1.10 Å
C ×18; neighbours 2 H at 1.08 Å, 2 O at 1.41 Å
O ×18; neighbours 2 C at 1.41 Å
Volume 32.6 Å³ per formula unit, formation energy -0.535 eV/atom

---

### BaEuHfNbO6
Space group F-43m (No. 216), 40 atoms in the conventional cell
Cell: a = 8.182 Å
Ba ×4; neighbours 12 O at 2.89 Å
Eu ×4; neighbours 12 O at 2.89 Å
Hf ×4; neighbours 6 O at 2.07 Å
Nb ×4; neighbours 6 O at 2.02 Å
O ×24; neighbours 1 Nb at 2.02 Å, 1 Hf at 2.07 Å, 2 Eu at 2.89 Å, 2 Ba at 2.89 Å
Volume 136.9 Å³ per formula unit, formation energy -3.363 eV/atom
Same arrangement of atoms: NaCaCeBiO6, CaEuInFeO6, SrCaTbFeO6, EuInSnNbO6

---

### Ag3CoC6N6
Space group P-31m (No. 162), 16 atoms in the conventional cell
Cell: a = 6.798 Å, c = 7.345 Å
Co ×1; neighbours 6 C at 1.88 Å
Ag ×3; neighbours 2 N at 2.04 Å
C ×6; neighbours 1 N at 1.16 Å, 1 Co at 1.88 Å
N ×6; neighbours 1 C at 1.16 Å, 1 Ag at 2.04 Å
Volume 293.9 Å³ per formula unit, formation energy 0.408 eV/atom

---

### Na3Mn2C2P2O14
Space group P-1 (No. 2), 46 atoms in the conventional cell
Cell: a = 8.183 Å, b = 8.246 Å, c = 8.894 Å, α = 90.90 °, β = 90.16 °, γ = 103.55 °
Na ×2; neighbours 6 O at 2.19–2.62 Å
Na ×2; neighbours 7 O at 2.25–2.82 Å
Na ×2; neighbours 7 O at 2.24–2.88 Å
Mn ×2; neighbours 6 O at 1.93–2.19 Å, 1 C at 2.36 Å
Mn ×2; neighbours 6 O at 1.86–1.93 Å, 1 C at 2.37 Å
P ×2; neighbours 4 O at 1.50–1.56 Å
P ×2; neighbours 4 O at 1.51–1.55 Å
C ×2; neighbours 3 O at 1.21–1.33 Å, 1 Mn at 2.37 Å
C ×2; neighbours 3 O at 1.23–1.32 Å, 1 Mn at 2.36 Å
O ×2; neighbours 1 C at 1.21 Å, 1 Na at 2.19 Å
O ×2; neighbours 1 C at 1.23 Å, 2 Na at 2.25–2.28 Å
O ×2; neighbours 1 C at 1.32 Å, 1 Mn at 1.94 Å, 2 Na at 2.41–2.62 Å
O ×2; neighbours 1 C at 1.31 Å, 1 Mn at 1.92 Å, 1 Na at 2.39 Å
O ×2; neighbours 1 C at 1.33 Å, 1 Mn at 1.92 Å, 2 Na at 2.32–2.41 Å
O ×2; neighbours 1 C at 1.31 Å, 1 Mn at 1.95 Å, 1 Na at 2.24 Å
O ×2; neighbours 1 P at 1.55 Å, 1 Mn at 1.89 Å, 1 Na at 2.38 Å
O ×2; neighbours 1 P at 1.51 Å, 1 Mn at 2.19 Å, 2 Na at 2.32–2.88 Å
O ×2; neighbours 1 P at 1.50 Å, 1 Mn at 2.12 Å, 1 Na at 2.39 Å
O ×2; neighbours 1 P at 1.54 Å, 1 Mn at 1.86 Å, 1 Na at 2.67 Å
O ×2; neighbours 1 P at 1.56 Å, 1 Mn at 1.93 Å, 1 Na at 2.48 Å
O ×2; neighbours 1 P at 1.53 Å, 1 Mn at 1.94 Å, 2 Na at 2.42–2.47 Å
O ×2; neighbours 1 P at 1.54 Å, 1 Mn at 1.90 Å, 1 Na at 2.55 Å
O ×2; neighbours 1 P at 1.55 Å, 1 Mn at 1.93 Å, 2 Na at 2.73–2.82 Å
Volume 291.7 Å³ per formula unit, formation energy -2.105 eV/atom

---

### VSbP2O8
Space group P2_1/m (No. 11), 24 atoms in the conventional cell
Cell: a = 4.849 Å, b = 5.801 Å, c = 11.056 Å, β = 102.23 °
V ×2; neighbours 6 O at 1.94–2.12 Å
Sb ×2; neighbours 4 O at 2.00–2.29 Å
P ×2; neighbours 4 O at 1.50–1.55 Å
P ×2; neighbours 4 O at 1.48–1.59 Å
O ×2; neighbours 1 P at 1.50 Å, 1 V at 2.00 Å
O ×2; neighbours 1 P at 1.54 Å, 1 Sb at 2.00 Å
O ×2; neighbours 1 P at 1.51 Å, 1 V at 2.06 Å
O ×2; neighbours 1 P at 1.48 Å, 1 Sb at 2.29 Å
O ×4; neighbours 1 P at 1.55 Å, 1 V at 1.94 Å
O ×4; neighbours 1 P at 1.59 Å, 1 V at 2.12 Å, 1 Sb at 2.13 Å
Volume 152.0 Å³ per formula unit, formation energy -2.281 eV/atom

---

### PrH10P3O14
Space group P-1 (No. 2), 56 atoms in the conventional cell
Cell: a = 7.565 Å, b = 8.944 Å, c = 9.587 Å, α = 78.01 °, β = 79.75 °, γ = 65.76 °
Pr ×2; neighbours 8 O at 2.39–2.56 Å
P ×2; neighbours 4 O at 1.48–1.60 Å
P ×2; neighbours 4 O at 1.47–1.60 Å
P ×2; neighbours 4 O at 1.47–1.60 Å
H ×2; neighbours 1 O at 0.97 Å
H ×2; neighbours 1 O at 0.97 Å
H ×2; neighbours 1 O at 0.98 Å
H ×2; neighbours 1 O at 0.97 Å
H ×2; neighbours 1 O at 0.97 Å
H ×2; neighbours 1 O at 0.98 Å
H ×2; neighbours 1 O at 0.98 Å
H ×2; neighbours 1 O at 0.97 Å
H ×2; neighbours 1 O at 0.97 Å
H ×2; neighbours 1 O at 0.97 Å
O ×2; neighbours 1 P at 1.49 Å, 1 Pr at 2.48 Å
O ×2; neighbours 1 P at 1.48 Å, 1 Pr at 2.39 Å
O ×2; neighbours 1 P at 1.48 Å, 1 Pr at 2.44 Å
O ×2; neighbours 1 P at 1.47 Å, 1 Pr at 2.39 Å
O ×2; neighbours 1 P at 1.49 Å
O ×2; neighbours 1 P at 1.47 Å, 1 Pr at 2.40 Å
O ×2; neighbours 2 P at 1.60 Å
O ×2; neighbours 2 P at 1.60 Å
O ×2; neighbours 2 P at 1.60 Å
O ×2; neighbours 2 H at 0.97 Å, 1 Pr at 2.49 Å
O ×2; neighbours 2 H at 0.97 Å, 1 Pr at 2.50 Å
O ×2; neighbours 2 H at 0.97 Å, 1 Pr at 2.56 Å
O ×2; neighbours 2 H at 0.97 Å
O ×2; neighbours 2 H at 0.97 Å
Volume 287.7 Å³ per formula unit, formation energy -1.912 eV/atom


Relaxed crystal structures (±0.05 eV per atom)

### ScIrGa2
Space group Imm2 (No. 44), 8 atoms in the conventional cell
Cell: a = 2.986 Å, b = 8.936 Å, c = 4.945 Å
Sc ×2 at 0.5000 0.0000 0.2805; neighbours 4 Ir at 2.82–2.96 Å, 8 Ga at 2.86–3.48 Å, 2 Sc at 2.99 Å
Ga ×4 at 0.0000 0.7297 0.2113; neighbours 3 Ir at 2.57–3.17 Å, 4 Sc at 2.86–3.48 Å, 6 Ga at 2.91–2.99 Å
Ir ×2 at 0.5000 0.5000 0.2972; neighbours 6 Ga at 2.57–3.17 Å, 4 Sc at 2.82–2.96 Å, 2 Ir at 2.99 Å
Volume 66.0 Å³ per formula unit, formation energy -2.00 eV per formula unit

### Mo8AuGa40
Space group R-3 (No. 148), 147 atoms in the conventional cell
Cell: a = 13.945 Å, c = 15.036 Å
Ga ×3 at 0.0000 0.0000 0.5000; neighbours 12 Ga at 2.88–2.96 Å
Ga ×9 at 0.8333 0.6667 0.6667; neighbours 2 Mo at 2.53 Å, 8 Ga at 2.77–2.83 Å
Ga ×18 at 0.1301 0.2379 0.5031; neighbours 2 Mo at 2.66 Å, 9 Ga at 2.81–3.04 Å
Ga ×18 at 0.1147 0.9886 0.6622; neighbours 2 Mo at 2.64–2.68 Å, 9 Ga at 2.81–3.02 Å
Ga ×18 at 0.6386 0.6556 0.4349; neighbours 2 Mo at 2.56 Å, 7 Ga at 2.75–3.04 Å
Ga ×18 at 0.0001 0.8159 0.7844; neighbours 2 Mo at 2.58–2.61 Å, 6 Ga at 2.75–3.02 Å
Ga ×18 at 0.1874 0.5050 0.5614; neighbours 2 Mo at 2.60–2.65 Å, 1 Au at 2.67 Å, 4 Ga at 2.69–2.92 Å
Ga ×18 at 0.8506 0.2019 0.3283; neighbours 2 Mo at 2.60 Å, 7 Ga at 2.69–2.93 Å
Mo ×6 at 0.0000 0.0000 0.7978; neighbours 9 Ga at 2.58–2.64 Å, 1 Au at 3.04 Å
Mo ×18 at 0.0158 0.3075 0.5975; neighbours 10 Ga at 2.53–2.68 Å
Au ×3 at 0.0000 0.0000 0.0000; neighbours 6 Ga at 2.67 Å, 2 Mo at 3.04 Å
Volume 844.1 Å³ per formula unit, formation energy -9.29 eV per formula unit

### Xe
Space group Fmmm (No. 69), 8 atoms in the conventional cell
Cell: a = 4.377 Å, b = 7.366 Å, c = 15.759 Å
Xe ×8 at 0.5000 0.0000 0.8669
Volume 63.5 Å³ per formula unit, formation energy 0.02 eV per formula unit